## Polymorphs of Li2Ti3NbO8 (calculated, ±7 meV/atom)

A) P6_3mc, 145.8 Å³ per formula unit, energy above the lowest 9 meV/atom; a = 5.907 Å, c = 9.651 Å
   Li (0.667, 0.333, 0.402): 4 O at 1.97 Å
   Li (0.000, 0.000, 0.492): 4 O at 1.76–1.96 Å
   Ti (0.830, 0.170, 0.716): 6 O at 1.96–2.07 Å, 2 Ti at 2.89 Å
   Nb (0.667, 0.333, 0.987): 6 O at 2.02–2.08 Å
   O (0.836, 0.671, 0.096): 1 Li at 1.96 Å, 1 Nb at 2.02 Å, 2 Ti at 2.07 Å
   O (0.518, 0.482, 0.840): 1 Li at 1.98 Å, 2 Ti at 2.00 Å, 1 Nb at 2.08 Å
   O (0.667, 0.333, 0.605): 1 Li at 1.97 Å, 3 Ti at 1.98 Å
   O (0.000, 0.000, 0.810): 1 Li at 1.76 Å, 3 Ti at 1.96 Å
B) R-3m, 151.5 Å³ per formula unit, energy above the lowest 0 meV/atom; a = 5.976 Å, c = 14.701 Å
   Li (0.000, 0.000, 0.875): 4 O at 2.00–2.04 Å
   Ti (0.333, 0.167, 0.667): 6 O at 2.00 Å
   Nb (0.667, 0.333, 0.833): 6 O at 2.04 Å
   O (0.000, 0.000, 0.736): 3 Ti at 2.00 Å, 1 Li at 2.04 Å
   O (0.819, 0.637, 0.922): 1 Li at 2.00 Å, 2 Ti at 2.01 Å, 1 Nb at 2.04 Å
C) P4_332, 151.5 Å³ per formula unit, energy above the lowest 0 meV/atom; a = 8.463 Å
   Li (0.498, 0.498, 0.498): 4 O at 1.99–2.02 Å
   Ti (0.623, 0.627, 0.125): 6 O at 1.99–2.01 Å
   Nb (0.625, 0.375, 0.875): 6 O at 2.05 Å
   O (0.610, 0.616, 0.888): 2 Ti at 2.01 Å, 1 Li at 2.02 Å, 1 Nb at 2.05 Å
   O (0.612, 0.112, 0.388): 1 Li at 1.99 Å, 3 Ti at 1.99 Å

---

## Polymorphs of Li2Ti3O6 (±7 kJ/mol)

a) C2/c, 104.7 Å³ per formula unit, relative energy 0.0 kJ/mol; a = 5.615 Å, b = 8.923 Å, c = 8.681 Å, β = 105.6 °
   Li (0.660, 0.662, 0.092): 5 O at 1.91–2.03 Å
   Ti (0.000, 0.885, 0.250): 6 O at 1.90–2.12 Å, 2 Ti at 2.90 Å
   Ti (0.157, 0.608, 0.074): 6 O at 1.93–2.17 Å, 2 Ti at 2.69–2.90 Å
   O (0.158, 0.852, 0.079): 3 Ti at 1.93–2.17 Å, 1 Li at 1.99 Å
   O (0.180, 0.383, 0.081): 2 Li at 1.98 Å, 3 Ti at 1.99–2.01 Å
   O (0.000, 0.647, 0.250): 3 Ti at 1.99–2.12 Å, 2 Li at 2.03 Å
   O (0.000, 0.099, 0.250): 3 Ti at 1.90–2.11 Å, 2 Li at 1.91 Å
b) C2/m, 108.8 Å³ per formula unit, relative energy 69.3 kJ/mol; a = 5.105 Å, b = 8.758 Å, c = 5.127 Å, β = 108.4 °
   Li (0.000, 0.833, 0.500): 6 O at 2.11–2.18 Å
   Ti (0.000, 0.656, 0.000): 6 O at 2.01–2.03 Å, 3 Ti at 2.73–2.90 Å
   Ti (0.000, 0.000, 0.000): 6 O at 1.97–2.01 Å, 4 Ti at 2.90 Å
   O (0.259, 0.500, 0.234): 3 Ti at 1.97–2.02 Å, 2 Li at 2.11 Å
   O (0.734, 0.670, 0.216): 3 Ti at 2.01–2.03 Å, 2 Li at 2.15–2.18 Å